Crystal structures (calculated, machine-learned potential, ±0.05 eV/atom)

RuH12C4N2S2Cl2O5
Space group P2_1/c (No. 14), 112 atoms in the conventional cell
Cell: a = 8.727 Å, b = 13.431 Å, c = 11.485 Å, β = 103.25 °
H ×4 at 0.9159 0.5995 0.8253; neighbours 1 C at 1.09 Å
H ×4 at 0.8416 0.5841 0.9561; neighbours 1 C at 1.09 Å
H ×4 at 0.7610 0.6804 0.8493; neighbours 1 C at 1.09 Å
H ×4 at 0.7459 0.5412 0.6029; neighbours 1 C at 1.09 Å
H ×4 at 0.6463 0.6492 0.6411; neighbours 1 C at 1.09 Å
H ×4 at 0.5374 0.5388 0.5863; neighbours 1 C at 1.09 Å
H ×4 at 0.1958 0.8147 0.7003; neighbours 1 C at 1.09 Å
H ×4 at 0.3234 0.7478 0.6247; neighbours 1 C at 1.09 Å
H ×4 at 0.3410 0.7307 0.7818; neighbours 1 C at 1.09 Å
H ×4 at 0.9775 0.7385 0.5089; neighbours 1 C at 1.09 Å
H ×4 at 0.9531 0.6076 0.4848; neighbours 1 C at 1.09 Å
H ×4 at 0.1298 0.6670 0.4657; neighbours 1 C at 1.09 Å
Ru ×4 at 0.3193 0.4661 0.8041; neighbours 2 N at 1.73–2.03 Å, 2 O at 2.03–2.09 Å, 2 Cl at 2.36 Å
C ×4 at 0.8122 0.6060 0.8624; neighbours 3 H at 1.09 Å, 1 S at 1.78 Å
C ×4 at 0.6480 0.5683 0.6382; neighbours 3 H at 1.09 Å, 1 S at 1.78 Å
C ×4 at 0.2606 0.7461 0.6963; neighbours 3 H at 1.09 Å, 1 S at 1.78 Å
C ×4 at 0.0376 0.6670 0.5155; neighbours 3 H at 1.09 Å, 1 S at 1.78 Å
S ×4 at 0.6697 0.5199 0.7857; neighbours 1 O at 1.55 Å, 2 C at 1.78 Å
S ×4 at 0.1232 0.6463 0.6694; neighbours 1 O at 1.56 Å, 2 C at 1.78 Å
N ×4 at 0.3949 0.3774 0.9116; neighbours 1 O at 1.14 Å, 1 Ru at 1.73 Å
N ×4 at 0.1070 0.3966 0.7781; neighbours 2 O at 1.23 Å, 1 Ru at 2.03 Å
Cl ×4 at 0.2384 0.5811 0.9343; neighbours 1 Ru at 2.37 Å
Cl ×4 at 0.3883 0.3643 0.6564; neighbours 1 Ru at 2.36 Å
O ×4 at 0.5202 0.5553 0.8244; neighbours 1 S at 1.55 Å, 1 Ru at 2.09 Å
O ×4 at 0.2287 0.5544 0.6611; neighbours 1 S at 1.56 Å, 1 Ru at 2.03 Å
O ×4 at 0.4340 0.3107 0.9723; neighbours 1 N at 1.14 Å
O ×4 at 0.9862 0.4424 0.7312; neighbours 1 N at 1.23 Å
O ×4 at 0.1008 0.3093 0.8111; neighbours 1 N at 1.24 Å
Volume 327.6 Å³ per formula unit, formation energy -0.361 eV/atom

Cu2ZnGeTe4
Space group I-42m (No. 121), 16 atoms in the conventional cell
Cell: a = 5.984 Å, c = 11.954 Å
Zn ×2 at 0.5000 0.5000 0.0000; neighbours 4 Te at 2.65 Å
Cu ×4 at 0.0000 0.5000 0.7500; neighbours 4 Te at 2.55 Å
Ge ×2 at 0.0000 0.0000 0.0000; neighbours 4 Te at 2.60 Å
Te ×8 at 0.2537 0.2537 0.6307; neighbours 2 Cu at 2.55 Å, 1 Ge at 2.60 Å, 1 Zn at 2.65 Å
Volume 214.0 Å³ per formula unit, formation energy -0.267 eV/atom
Same arrangement of atoms: ZnCu2SiSe4, Mn2AgInTe4, ZnIn2SnAs4, Cu2FeSiSe4

Sm4Th3O12
Space group R3m (No. 160), 57 atoms in the conventional cell
Cell: a = 3.871 Å, c = 67.738 Å
Sm ×3 at 0.6667 0.3333 0.4757; neighbours 5 O at 2.18–2.33 Å
Sm ×3 at 0.3333 0.6667 0.5258; neighbours 7 O at 2.34–2.54 Å
Sm ×3 at 0.6667 0.3333 0.6198; neighbours 7 O at 2.34–2.54 Å
Sm ×3 at 0.0000 0.0000 0.5697; neighbours 5 O at 2.19–2.30 Å
Th ×3 at 0.3333 0.6667 0.6653; neighbours 8 O at 2.35–2.53 Å
Th ×3 at 0.3333 0.6667 0.3803; neighbours 8 O at 2.36–2.51 Å
Th ×3 at 0.0000 0.0000 0.4285; neighbours 8 O at 2.35–2.76 Å
O ×3 at 0.0000 0.0000 0.3938; neighbours 4 Th at 2.35–2.41 Å
O ×3 at 0.3333 0.6667 0.3454; neighbours 4 Th at 2.37–2.41 Å
O ×3 at 0.6667 0.3333 0.3693; neighbours 4 Th at 2.36–2.53 Å
O ×3 at 0.3333 0.6667 0.4173; neighbours 4 Th at 2.36–2.51 Å
O ×3 at 0.0000 0.0000 0.4692; neighbours 3 Sm at 2.28 Å, 1 Th at 2.76 Å
O ×3 at 0.6667 0.3333 0.4413; neighbours 1 Sm at 2.33 Å, 3 Th at 2.40 Å
O ×3 at 0.6667 0.3333 0.5079; neighbours 4 Sm at 2.18–2.54 Å
O ×3 at 0.3333 0.6667 0.5633; neighbours 4 Sm at 2.28–2.54 Å
O ×3 at 0.0000 0.0000 0.5358; neighbours 4 Sm at 2.30–2.34 Å
O ×3 at 0.0000 0.0000 0.6020; neighbours 4 Sm at 2.19–2.54 Å
O ×3 at 0.6667 0.3333 0.6544; neighbours 1 Sm at 2.34 Å, 3 Th at 2.35 Å
O ×3 at 0.3333 0.6667 0.6305; neighbours 3 Sm at 2.35 Å, 1 Th at 2.35 Å
Volume 293.0 Å³ per formula unit, formation energy -3.923 eV/atom

P2O3
Space group P2_1/m (No. 11), 20 atoms in the conventional cell
Cell: a = 6.317 Å, b = 7.742 Å, c = 6.686 Å, β = 108.45 °
P ×4 at 0.7457 0.9394 0.8697; neighbours 3 O at 1.64 Å
P ×2 at 0.6583 0.2500 0.3695; neighbours 3 O at 1.64 Å
P ×2 at 0.2628 0.2500 0.5140; neighbours 3 O at 1.64 Å
O ×2 at 0.1833 0.2500 0.0213; neighbours 2 P at 1.64 Å
O ×4 at 0.8101 0.9122 0.6524; neighbours 2 P at 1.64 Å
O ×4 at 0.4735 0.9123 0.7756; neighbours 2 P at 1.64 Å
O ×2 at 0.4658 0.7500 0.4489; neighbours 2 P at 1.64 Å
Volume 77.5 Å³ per formula unit, formation energy -1.742 eV/atom

Lu6Mn23
Space group Fm-3m (No. 225), 116 atoms in the conventional cell
Cell: a = 12.160 Å
Lu ×24 at 0.5000 0.0000 0.2021; neighbours 13 Mn at 2.99–3.62 Å, 4 Lu at 3.48 Å
Mn ×4 at 0.0000 0.5000 0.5000; neighbours 8 Mn at 2.53 Å, 6 Lu at 3.62 Å
Mn ×24 at 0.7500 0.7500 0.0000; neighbours 8 Mn at 2.49–2.67 Å, 4 Lu at 3.10 Å
Mn ×32 at 0.6201 0.1201 0.3799; neighbours 10 Mn at 2.53–2.92 Å, 3 Lu at 2.99 Å
Mn ×32 at 0.8247 0.3247 0.1753; neighbours 9 Mn at 2.49–2.66 Å, 3 Lu at 3.03 Å
Volume 449.5 Å³ per formula unit, formation energy -0.057 eV/atom
Same arrangement of atoms: Nd6Mn23, Dy6Fe23, Tb6Cu23, Hf6Co23

NaBiO2
Space group C2/c (No. 15), 16 atoms in the conventional cell
Cell: a = 7.351 Å, b = 7.178 Å, c = 5.854 Å, β = 127.73 °
Na ×4 at 0.5000 0.1278 0.7500; neighbours 6 O at 2.37–2.64 Å
Bi ×4 at 0.5000 0.3812 0.2500; neighbours 4 O at 2.08–2.35 Å
O ×8 at 0.2105 0.0752 0.2496; neighbours 2 Bi at 2.08–2.35 Å, 3 Na at 2.37–2.64 Å
Volume 61.1 Å³ per formula unit, formation energy -1.455 eV/atom


Crystal structure (±3 kJ/mol per atom)

### Na5Y3NbSiP5O24
Space group P1 (No. 1), 117 atoms in the conventional cell
Cell: a = 9.010 Å, b = 9.053 Å, c = 22.616 Å, α = 90.31 °, β = 90.13 °, γ = 119.76 °
Na: neighbours 5 to 9 O at 2.24–3.04 Å
Y: neighbours 6 to 7 O at 2.12–2.52 Å
Nb: neighbours 6 O at 1.86–2.07 Å
Si: neighbours 4 O at 1.58–1.69 Å
P: neighbours 4 O at 1.49–1.59 Å
O: neighbours 0 to 1 P at 1.49–1.59 Å, 0 to 2 Y at 2.12–2.52 Å, 0 to 3 Na at 2.24–3.04 Å, 0 to 1 Si at 1.58–1.69 Å, 0 to 1 Nb at 1.86–2.07 Å
Volume 533.8 Å³ per formula unit, formation energy -11170 kJ/mol